# Crystal structures (computed, ±3 kJ/mol per atom)

### Na3CaZr3P5SO24
Space group P1 (No. 1), 111 atoms in the conventional cell
Cell: a = 8.876 Å, b = 8.907 Å, c = 22.687 Å, α = 90.14 °, β = 90.41 °, γ = 119.81 °
Na: neighbours 5 to 8 O at 2.29–3.01 Å
Ca: neighbours 6 O at 2.20–2.35 Å
Zr: neighbours 6 O at 1.99–2.23 Å
P: neighbours 4 O at 1.48–1.59 Å
S: neighbours 4 O at 1.44–1.50 Å
O: neighbours 0 to 1 P at 1.48–1.59 Å, 0 to 1 Ca at 2.20–2.35 Å, 0 to 2 Na at 2.29–3.01 Å, 0 to 1 S at 1.44–1.50 Å, 0 to 1 Zr at 1.99–2.23 Å
Volume 518.8 Å³ per formula unit, formation energy -10236 kJ/mol

### Ca2YCrO5
Space group Ima2 (No. 46), 36 atoms in the conventional cell
Cell: a = 16.153 Å, b = 5.505 Å, c = 5.272 Å
Ca ×8; neighbours 8 O at 2.34–2.78 Å
Y ×4; neighbours 5 O at 2.11–3.03 Å
Cr ×4; neighbours 6 O at 1.92–2.05 Å
O ×4; neighbours 3 Y at 2.19–3.03 Å, 2 Ca at 2.54 Å
O ×8; neighbours 1 Cr at 2.05 Å, 1 Y at 2.11 Å, 3 Ca at 2.34–2.78 Å
O ×8; neighbours 2 Cr at 1.92 Å, 4 Ca at 2.39–2.56 Å
Volume 117.2 Å³ per formula unit, formation energy -2708 kJ/mol

### Mn5VO12
Space group C2/m (No. 12), 36 atoms in the conventional cell
Cell: a = 4.928 Å, b = 8.642 Å, c = 9.017 Å, β = 90.03 °
Mn ×4; neighbours 6 O at 1.90 Å
Mn ×4; neighbours 6 O at 1.88–1.93 Å
Mn ×2; neighbours 6 O at 1.90 Å
V ×2; neighbours 6 O at 1.88–1.94 Å
O ×8; neighbours 2 Mn at 1.88–1.90 Å, 1 V at 1.94 Å
O ×8; neighbours 3 Mn at 1.90 Å
O ×4; neighbours 3 Mn at 1.90 Å
O ×4; neighbours 1 V at 1.88 Å, 2 Mn at 1.93 Å
Volume 192.0 Å³ per formula unit, formation energy -3214 kJ/mol